# Crystal structure (calculated, ±0.03 eV/atom)

RbAgCl3
Space group Pm-3m (No. 221), 5 atoms in the conventional cell
Cell: a = 5.015 Å
Rb ×1 at 0.0000 0.0000 0.0000; neighbours 12 Cl at 3.55 Å
Ag ×1 at 0.5000 0.5000 0.5000; neighbours 6 Cl at 2.51 Å
Cl ×3 at 0.0000 0.5000 0.5000; neighbours 2 Ag at 2.51 Å, 4 Rb at 3.55 Å
Volume 126.1 Å³ per formula unit, formation energy -1.212 eV/atom
Same arrangement of atoms: DyAlO3, TlSrO3, SrSnO3, RbPdCl3